Crystal structures (computed, ±0.05 eV/atom)

BeAuO3
Space group Pm-3m (No. 221), 5 atoms in the conventional cell
Cell: a = 3.551 Å
Be ×1 at 0.0000 0.0000 0.0000
Au ×1 at 0.5000 0.5000 0.5000
O ×3 at 0.0000 0.0000 0.5000
Volume 44.8 Å³ per formula unit, formation energy -0.303 eV/atom

DyErCd2
Space group Fm-3m (No. 225), 16 atoms in the conventional cell
Cell: a = 7.362 Å
Dy ×4 at 0.0000 0.5000 0.5000
Er ×4 at 0.0000 0.5000 0.0000
Cd ×8 at 0.2500 0.7500 0.2500
Volume 99.7 Å³ per formula unit, formation energy -0.364 eV/atom

Rb2MgFe2O4
Space group C2/m (No. 12), 18 atoms in the conventional cell
Cell: a = 12.922 Å, b = 3.267 Å, c = 7.315 Å, β = 100.77 °
Rb ×4 at 0.7452 0.0000 0.2438
Mg ×2 at 0.5000 0.0000 0.5000
Fe ×4 at 0.5192 0.5000 0.1695
O ×4 at 0.9164 0.0000 0.5805
O ×4 at 0.8902 0.0000 0.0073
Volume 151.7 Å³ per formula unit, formation energy -1.586 eV/atom

CaUS2
Space group I-42d (No. 122), 32 atoms in the conventional cell
Cell: a = 7.831 Å, c = 13.875 Å
Ca ×8 at 0.3969 0.7500 0.1250
U ×8 at 0.7500 0.0912 0.8750
S ×16 at 0.3633 0.1608 0.9986
Volume 106.3 Å³ per formula unit, formation energy -1.517 eV/atom

Tm2Zr8O19
Space group P-4m2 (No. 115), 29 atoms in the conventional cell
Cell: a = 3.601 Å, c = 25.736 Å
Tm ×2 at 0.0000 0.5000 0.9421
Zr ×2 at 0.0000 0.5000 0.1545
Zr ×2 at 0.5000 0.0000 0.2536
Zr ×2 at 0.0000 0.5000 0.3524
Zr ×2 at 0.5000 0.0000 0.4509
O ×2 at 0.0000 0.0000 0.3986
O ×1 at 0.5000 0.5000 0.5000
O ×2 at 0.5000 0.5000 0.6919
O ×2 at 0.0000 0.0000 0.8029
O ×2 at 0.5000 0.5000 0.8880
O ×2 at 0.0000 0.0000 0.9027
O ×1 at 0.5000 0.5000 0.0000
O ×2 at 0.5000 0.5000 0.2105
O ×2 at 0.0000 0.0000 0.2976
O ×2 at 0.5000 0.5000 0.4044
O ×1 at 0.0000 0.0000 0.5000
Volume 333.7 Å³ per formula unit, formation energy -3.756 eV/atom

K2AgSbI6
Space group Fm-3m (No. 225), 40 atoms in the conventional cell
Cell: a = 11.771 Å
K ×8 at 0.2500 0.2500 0.2500
Ag ×4 at 0.0000 0.0000 0.0000
Sb ×4 at 0.5000 0.0000 0.0000
I ×24 at 0.2516 0.5000 0.0000
Volume 407.8 Å³ per formula unit, formation energy -0.797 eV/atom

CuN3
Space group Fdd2 (No. 43), 64 atoms in the conventional cell
Cell: a = 11.534 Å, b = 12.109 Å, c = 5.740 Å
Cu ×16 at 0.1021 0.0710 0.1367
N ×16 at 0.1504 0.1073 0.6225
N ×16 at 0.1423 0.0780 0.8126
N ×16 at 0.1655 0.1395 0.4264
Volume 50.1 Å³ per formula unit, formation energy 0.712 eV/atom

Na24Ca10Ta2Si9S9O72
Space group P1 (No. 1), 126 atoms in the conventional cell
Cell: a = 9.098 Å, b = 9.143 Å, c = 22.106 Å, α = 89.59 °, β = 89.86 °, γ = 60.30 °
Na: neighbours 6 to 8 O at 2.17–3.04 Å
Ca: neighbours 6 to 8 O at 2.20–3.15 Å
Ta: neighbours 6 O at 1.84–2.26 Å
Si: neighbours 4 O at 1.58–1.74 Å
S: neighbours 4 O at 1.45–1.51 Å
O: neighbours 0 to 1 Si at 1.58–1.74 Å, 0 to 4 Na at 2.17–3.04 Å, 0 to 2 Ca at 2.20–3.15 Å, 0 to 1 S at 1.45–1.51 Å, 0 to 1 Ta at 1.84–2.26 Å
Volume 1597.2 Å³ per formula unit, formation energy -2.575 eV/atom